Reactions of solids, 0 K (calculated)

3 MgTe + Nd2S3 → 3 MgS + Nd2Te3   -0.53 ± 0.3 eV
BaO + CdSe → BaSe + CdO   -0.21 ± 0.12 eV


MgTe + SrSe → MgSe + SrTe
Formation energies (kcal/mol): MgTe −49.6; SrSe −109.8; MgSe −70.2; SrTe −93.2.
ΔE = 1×(−70.2) + 1×(−93.2) − 1×(−49.6) − 1×(−109.8) ≈ −4 ± 3 kcal/mol

Gd2Se3 + 2 LuCl3 → 2 GdCl3 + Lu2Se3
Formation energies (kcal/mol): Gd2Se3 −249.6; LuCl3 −227.8; GdCl3 −242.8; Lu2Se3 −244.4.
ΔE = 2×(−242.8) + 1×(−244.4) − 1×(−249.6) − 2×(−227.8) ≈ −25 ± 9 kcal/mol

3 SrI2 + Y2O3 → 3 SrO + 2 YI3
Formation energies (kcal/mol): SrI2 −136; Y2O3 −460; SrO −142; YI3 −151.
ΔE = 3×(−142) + 2×(−151) − 3×(−136) − 1×(−460) = 140 ± 5 kcal/mol

2 CdCl2 + ZrF4 → 2 CdF2 + ZrCl4
Formation energies (kcal/mol): CdCl2 −94.2; ZrF4 −458.6; CdF2 −168.6; ZrCl4 −236.2.
ΔE = 2×(−168.6) + 1×(−236.2) − 2×(−94.2) − 1×(−458.6) ≈ 74 ± 1.8 kcal/mol

K2Te + CdCl2 → 2 KCl + CdTe
Formation energies (kcal/mol): K2Te −82; CdCl2 −94; KCl −104; CdTe −25.
ΔE = 2×(−104) + 1×(−25) − 1×(−82) − 1×(−94) = −57 ± 4 kcal/mol

4 AgF + ZrBr4 → 4 AgBr + ZrF4
Formation energies (kcal/mol): AgF −48.78; ZrBr4 −166.56; AgBr −22.45; ZrF4 −458.61.
ΔE = 4×(−22.45) + 1×(−458.61) − 4×(−48.78) − 1×(−166.56) ≈ −187 ± 2 kcal/mol

2 CdF2 + HfCl4 → 2 CdCl2 + HfF4
Formation energies (kcal/mol): CdF2 −168.6; HfCl4 −239.8; CdCl2 −94.2; HfF4 −463.9.
ΔE = 2×(−94.2) + 1×(−463.9) − 2×(−168.6) − 1×(−239.8) ≈ −75 ± 1.8 kcal/mol

3 SrF2 + 2 LuN → Sr3N2 + 2 LuF3
Formation energies (kcal/mol): SrF2 −294.4; LuN −92.4; Sr3N2 −68.3; LuF3 −402.3.
ΔE = 1×(−68.3) + 2×(−402.3) − 3×(−294.4) − 2×(−92.4) ≈ 195 ± 10 kcal/mol

3 Ag2Te + Gd2S3 → 3 Ag2S + Gd2Te3
Formation energies (kcal/mol): Ag2Te −7.87; Gd2S3 −276.12; Ag2S −7.12; Gd2Te3 −188.96.
ΔE = 3×(−7.12) + 1×(−188.96) − 3×(−7.87) − 1×(−276.12) ≈ 89 ± 10 kcal/mol

Ga2Te3 + 2 YN → 2 GaN + Y2Te3
Formation energies (kcal/mol): Ga2Te3 −47.1; YN −88.9; GaN −31.5; Y2Te3 −194.0.
ΔE = 2×(−31.5) + 1×(−194.0) − 1×(−47.1) − 2×(−88.9) ≈ −32 ± 7 kcal/mol


3 MgTe + Ga2Se3 -> 3 MgSe + Ga2Te3
Formation energies (eV): MgTe -2.151; Ga2Se3 -3.712; MgSe -3.044; Ga2Te3 -2.044.
ΔE = 3×(-3.044) + 1×(-2.044) − 3×(-2.151) − 1×(-3.712) ≈ -1.01 ± 0.3 eV

3 BeCl2 + Ca3N2 -> Be3N2 + 3 CaCl2
Formation energies (eV): BeCl2 -5.19; Ca3N2 -4.22; Be3N2 -6.23; CaCl2 -8.30.
ΔE = 1×(-6.23) + 3×(-8.30) − 3×(-5.19) − 1×(-4.22) = -11.34 ± 0.5 eV


Mixtures of solids and their lowest-energy products at 0 K

MgTe + IrTe2: no products of lower energy found
PbF2 + CF4: no products of lower energy found
5 SnF4 + 4 V ⟶ Sn + 4 SnF2 + 4 VF3   -14.40 ± 0.6 eV
TlCl + Rb ⟶ Tl + RbCl   -2.42 ± 0.06 eV
XeF4 + DyF3: no products of lower energy found
AlCl3 + Tm ⟶ Al + TmCl3   -3.03 ± 0.1 eV
PrBr3 + Ga: no products of lower energy found
H2Se + Pb ⟶ H2 + PbSe   -1.02 ± 0.2 eV


Reactions of solids, 0 K

3 MgTe + 2 LuCl3 -> 3 MgCl2 + Lu2Te3   -39 ± 10 kcal/mol
3 LiBr + YF3 -> 3 LiF + YBr3   18 ± 1.7 kcal/mol
3 RbF + ScI3 -> 3 RbI + ScF3   -114 ± 1.7 kcal/mol
3 Cs2O + Gd2Te3 -> 3 Cs2Te + Gd2O3   -262 ± 10 kcal/mol


MnTe + CdTe → MnCdTe2   1 ± 3 kcal/mol
KF + BeF2 → KBeF3   −13 ± 0.8 kcal/mol


Mn tellurides (±0.7 kcal/mol per atom of the compound)

compound,Te per Mn,formation energy per Mn (kcal/mol),formation energy per Te (kcal/mol)
MnTe,1.00,-27,-27
MnTe2,2.00,-31,-16

MnTe + Te -> MnTe2: -4 ± 3 kcal/mol, or -4 per Te


Mixtures of solids and their lowest-energy products at 0 K

MnTe + Cd: no products of lower energy found

YbF3 + Cs ⟶ CsYbF3
Formation energies (kJ/mol): YbF3 -1637; Cs 0; CsYbF3 -1744.
ΔE = 1×(-1744) − 1×(-1637) − 1×(0) = -107 ± 10 kJ/mol

NH3 + LaN: no products of lower energy found

TaCl5 + PbCl2: no products of lower energy found

TlI3 + ScI3: no products of lower energy found

NiF2 + YbF3: no products of lower energy found

BaI2 + La: no products of lower energy found

RuF4 + TlF3: no products of lower energy found

SrO + Rb: no products of lower energy found

CaBr2 + NdBr3: no products of lower energy found


Relaxed crystal structures (±0.05 eV per atom)

### Mn3TeO6
Space group R-3 (No. 148), 60 atoms in the conventional cell
Cell: a = 8.827 Å, c = 10.632 Å
Mn ×18 at 0.2944 0.8920 0.4541; neighbours 6 O at 2.10–2.36 Å
Te ×3 at 0.0000 0.0000 0.5000; neighbours 6 O at 1.92 Å
Te ×3 at 0.3333 0.6667 0.6667; neighbours 6 O at 1.92 Å
O ×18 at 0.6399 0.4895 0.4444; neighbours 1 Te at 1.92 Å, 3 Mn at 2.12–2.22 Å
O ×18 at 0.1670 0.1969 0.4031; neighbours 1 Te at 1.92 Å, 3 Mn at 2.10–2.36 Å
Volume 119.6 Å³ per formula unit, formation energy -18.41 eV per formula unit

### Mn3OF6
Space group P1 (No. 1), 40 atoms in the conventional cell
Cell: a = 4.702 Å, b = 10.023 Å, c = 11.397 Å, α = 113.46 °, β = 101.25 °, γ = 90.22 °
Mn ×1 at 0.9877 0.9949 0.9835; neighbours 5 F at 1.99–2.28 Å
Mn ×1 at 0.0445 0.8435 0.2136; neighbours 1 O at 1.85 Å, 5 F at 1.86–2.15 Å
Mn ×1 at 0.1605 0.1860 0.3557; neighbours 1 O at 1.82 Å, 5 F at 1.88–2.05 Å
Mn ×1 at 0.5103 0.4910 0.9778; neighbours 6 F at 2.05–2.58 Å
Mn ×1 at 0.4092 0.1248 0.7860; neighbours 1 O at 1.85 Å, 5 F at 1.86–2.11 Å
Mn ×1 at 0.3176 0.3128 0.6469; neighbours 2 O at 1.86–1.89 Å, 4 F at 1.88–2.13 Å
Mn ×1 at 0.3096 0.5298 0.5116; neighbours 2 O at 2.07–2.09 Å, 4 F at 2.07–2.51 Å
Mn ×1 at 0.7175 0.0189 0.5016; neighbours 4 F at 2.00–2.27 Å, 2 O at 2.08–2.21 Å
Mn ×1 at 0.6211 0.3358 0.1956; neighbours 6 F at 1.83–2.26 Å
Mn ×1 at 0.9018 0.6244 0.7908; neighbours 5 F at 1.85–2.16 Å, 1 O at 1.87 Å
Mn ×1 at 0.8563 0.8136 0.6549; neighbours 1 O at 1.82 Å, 5 F at 1.85–2.20 Å
Mn ×1 at 0.6958 0.6796 0.3367; neighbours 1 O at 1.80 Å, 5 F at 1.88–2.19 Å
O ×1 at 0.4112 0.3210 0.4961; neighbours 3 Mn at 1.82–2.09 Å
O ×1 at 0.5074 0.1496 0.6464; neighbours 3 Mn at 1.85–2.08 Å
O ×1 at 0.6659 0.6538 0.6528; neighbours 3 Mn at 1.82–2.07 Å
O ×1 at 0.8873 0.8426 0.3500; neighbours 3 Mn at 1.80–2.21 Å
F ×1 at 0.1593 0.7919 0.7741; neighbours 2 Mn at 1.85–2.16 Å
F ×1 at 0.0956 0.4841 0.6548; neighbours 3 Mn at 1.99–2.26 Å
F ×1 at 0.0669 0.9763 0.6476; neighbours 3 Mn at 1.94–2.27 Å
F ×1 at 0.2590 0.0920 0.9128; neighbours 2 Mn at 1.86–2.06 Å
F ×1 at 0.1669 0.5946 0.9190; neighbours 2 Mn at 1.85–2.07 Å
F ×1 at 0.0071 0.6682 0.4799; neighbours 3 Mn at 2.01–2.20 Å
F ×1 at 0.1573 0.2960 0.7795; neighbours 3 Mn at 1.88–2.58 Å
F ×1 at 0.3517 0.7077 0.2362; neighbours 2 Mn at 1.88–2.04 Å
F ×1 at 0.2129 0.8881 0.0976; neighbours 2 Mn at 1.86–2.13 Å
F ×1 at 0.3593 0.0135 0.3600; neighbours 3 Mn at 1.98–2.15 Å
F ×1 at 0.3455 0.3859 0.0867; neighbours 2 Mn at 1.83–2.16 Å
F ×1 at 0.4824 0.5266 0.3561; neighbours 3 Mn at 1.94–2.26 Å
F ×1 at 0.3664 0.2118 0.2225; neighbours 2 Mn at 1.87–2.05 Å
F ×1 at 0.7653 0.7892 0.9087; neighbours 2 Mn at 1.88–2.08 Å
F ×1 at 0.6136 0.4775 0.7929; neighbours 3 Mn at 2.01–2.21 Å
F ×1 at 0.6918 0.9773 0.7932; neighbours 3 Mn at 2.01–2.28 Å
F ×1 at 0.6669 0.2900 0.9096; neighbours 2 Mn at 1.91–2.05 Å
F ×1 at 0.5657 0.8244 0.5165; neighbours 3 Mn at 1.91–2.19 Å
F ×1 at 0.7787 0.6784 0.0923; neighbours 2 Mn at 1.92–2.05 Å
F ×1 at 0.8441 0.4960 0.2069; neighbours 2 Mn at 1.86–2.08 Å
F ×1 at 0.9171 0.3435 0.3441; neighbours 3 Mn at 1.94–2.51 Å
F ×1 at 0.9595 0.1807 0.4976; neighbours 3 Mn at 2.00–2.13 Å
F ×1 at 0.8046 0.1713 0.0830; neighbours 2 Mn at 1.97–1.99 Å
F ×1 at 0.8761 0.0354 0.2372; neighbours 2 Mn at 1.88–2.02 Å
Volume 120.3 Å³ per formula unit, formation energy -26.13 eV per formula unit

### WNiP2
Space group P6_3/mmc (No. 194), 8 atoms in the conventional cell
Cell: a = 3.325 Å, c = 11.193 Å
Ni ×2 at 0.0000 0.0000 0.0000; neighbours 6 P at 2.30 Å, 2 W at 2.80 Å
P ×4 at 0.6667 0.3333 0.8869; neighbours 3 Ni at 2.30 Å, 3 W at 2.46 Å
W ×2 at 0.0000 0.0000 0.7500; neighbours 6 P at 2.46 Å, 2 Ni at 2.80 Å, 6 W at 3.32 Å
Volume 53.6 Å³ per formula unit, formation energy -1.97 eV per formula unit

### MnNiAs
Space group Pnma (No. 62), 12 atoms in the conventional cell
Cell: a = 6.290 Å, b = 3.785 Å, c = 7.012 Å
Mn ×4 at 0.0240 0.7500 0.3188; neighbours 5 As at 2.60–2.70 Å, 6 Ni at 2.74–2.98 Å, 4 Mn at 3.18–3.29 Å
Ni ×4 at 0.1374 0.7500 0.9412; neighbours 4 As at 2.36–2.41 Å, 2 Ni at 2.69 Å, 6 Mn at 2.74–2.98 Å
As ×4 at 0.2606 0.7500 0.6235; neighbours 4 Ni at 2.36–2.41 Å, 5 Mn at 2.60–2.70 Å
Volume 41.7 Å³ per formula unit, formation energy -1.25 eV per formula unit


Crystal structures of Li2Mn3TeO8 (±7 meV/atom)

1) P-1, 156.8 Å³ per formula unit, relative energy 9 meV/atom; a = 5.897 Å, b = 6.015 Å, c = 6.056 Å, α = 91.0 °, β = 118.6 °, γ = 118.7 °
   Li: 4 O at 1.98–2.19 Å
   Mn: 6 O at 1.89–2.25 Å
   Te: 6 O at 1.91–1.94 Å
   O: 2 to 3 Mn at 1.89–2.25 Å, 1 Li at 1.98–2.19 Å, 0 to 1 Te at 1.91–1.94 Å
2) C2/m, 156.4 Å³ per formula unit, relative energy 10 meV/atom; a = 10.422 Å, b = 5.963 Å, c = 6.209 Å, β = 125.8 °
   Li: 4 O at 2.00–2.08 Å
   Mn: 6 O at 1.90–2.22 Å
   Te: 6 O at 1.91–1.94 Å
   O: 2 to 3 Mn at 1.90–2.22 Å, 1 Li at 2.00–2.08 Å, 0 to 1 Te at 1.91–1.94 Å
3) P-1, 156.2 Å³ per formula unit, relative energy 11 meV/atom; a = 5.939 Å, b = 6.000 Å, c = 10.598 Å, α = 74.3 °, β = 74.8 °, γ = 60.4 °
   Li: 4 O at 2.00–2.12 Å
   Mn: 6 O at 1.90–2.24 Å
   Te: 6 O at 1.91–1.94 Å
   O: 2 to 3 Mn at 1.90–2.24 Å, 1 Li at 2.00–2.12 Å, 0 to 1 Te at 1.91–1.94 Å
4) Cc, 148.0 Å³ per formula unit, relative energy 0 meV/atom; a = 5.945 Å, b = 10.292 Å, c = 9.684 Å, β = 92.2 °
   Li: 4 O at 1.82–2.09 Å
   Mn: 6 O at 1.87–2.20 Å
   Te: 6 O at 1.92–1.95 Å
   O: 0 to 1 Te at 1.92–1.95 Å, 2 to 3 Mn at 1.87–2.20 Å, 1 Li at 1.82–2.09 Å